Relaxed crystal structures (computed, ±0.05 eV per atom)

### Co4IrN4
Space group P-1 (No. 2), 18 atoms in the conventional cell
Cell: a = 4.710 Å, b = 4.939 Å, c = 7.854 Å, α = 107.92 °, β = 92.07 °, γ = 98.92 °
Co ×2 at 0.2166 0.5650 0.7895; neighbours 4 N at 1.81–1.97 Å, 1 Ir at 2.62 Å
Co ×2 at 0.2396 0.2288 0.0755; neighbours 4 N at 1.87–2.21 Å
Co ×2 at 0.2510 0.4679 0.4419; neighbours 4 N at 1.86–2.14 Å, 2 Co at 2.42–2.59 Å, 1 Ir at 2.61 Å
Co ×2 at 0.7815 0.0117 0.3611; neighbours 4 N at 1.87–2.00 Å, 1 Ir at 2.53 Å, 1 Co at 2.59 Å
Ir ×2 at 0.2624 0.8019 0.2409; neighbours 4 N at 1.98–2.20 Å, 3 Co at 2.53–2.62 Å
N ×2 at 0.9952 0.7327 0.4253; neighbours 5 Co at 1.92–2.00 Å, 1 Ir at 2.03 Å
N ×2 at 0.1572 0.8226 0.9991; neighbours 3 Co at 1.81–1.89 Å, 1 Ir at 1.98 Å
N ×2 at 0.6439 0.7279 0.1416; neighbours 3 Co at 1.87–1.89 Å, 1 Ir at 2.02 Å
N ×2 at 0.4940 0.7548 0.6828; neighbours 5 Co at 1.86–2.21 Å, 1 Ir at 2.20 Å
Volume 85.5 Å³ per formula unit, formation energy 4.15 eV per formula unit

### Pm2CoIr
Space group Fm-3m (No. 225), 16 atoms in the conventional cell
Cell: a = 6.903 Å
Pm ×8 at 0.7500 0.2500 0.2500; neighbours 4 Co at 2.99 Å, 4 Ir at 2.99 Å, 18 Pm at 3.45–4.88 Å
Co ×4 at 0.5000 0.0000 0.5000; neighbours 8 Pm at 2.99 Å, 6 Ir at 3.45 Å
Ir ×4 at 0.0000 0.0000 0.5000; neighbours 8 Pm at 2.99 Å, 6 Co at 3.45 Å
Volume 82.2 Å³ per formula unit, formation energy -1.51 eV per formula unit

### Sc2CoIr
Space group Fm-3m (No. 225), 16 atoms in the conventional cell
Cell: a = 6.343 Å
Sc ×8 at 0.2500 0.7500 0.2500; neighbours 4 Co at 2.75 Å, 4 Ir at 2.75 Å, 6 Sc at 3.17 Å
Co ×4 at 0.0000 0.0000 0.0000; neighbours 8 Sc at 2.75 Å, 6 Ir at 3.17 Å
Ir ×4 at 0.0000 0.5000 0.0000; neighbours 8 Sc at 2.75 Å, 6 Co at 3.17 Å
Volume 63.8 Å³ per formula unit, formation energy -2.95 eV per formula unit

### V6CoIr
Space group Pm-3 (No. 200), 8 atoms in the conventional cell
Cell: a = 4.721 Å
V ×6 at 0.5000 0.0000 0.2466; neighbours 10 V at 2.33–2.89 Å, 2 Co at 2.63 Å, 2 Ir at 2.65 Å
Co ×1 at 0.0000 0.0000 0.0000; neighbours 12 V at 2.63 Å
Ir ×1 at 0.5000 0.5000 0.5000; neighbours 12 V at 2.65 Å
Volume 105.2 Å³ per formula unit, formation energy -2.64 eV per formula unit